# Crystal structures of Cr2OF2 (calculated, ±0.8 kcal/mol)

A) Fddd, 82.8 Å³ per formula unit, relative energy 0.0 kcal/mol; a = 6.093 Å, b = 10.069 Å, c = 10.791 Å; origin choice 2
   Cr (0.250, 0.750, 0.500): 2 F at 1.98 Å, 2 O at 2.00 Å
   O (0.125, 0.625, 0.625): 4 Cr at 2.00 Å
   F (0.375, 0.875, 0.623): 2 Cr at 1.98 Å

B) I4_1/amd, 93.3 Å³ per formula unit, relative energy 1.3 kcal/mol; a = 5.896 Å, c = 10.735 Å; origin choice 2
   Cr (0.000, 0.000, 0.500): 2 F at 1.97 Å, 2 O at 1.99 Å
   O (0.000, 0.250, 0.375): 4 Cr at 1.99 Å
   F (0.000, 0.750, 0.379): 2 Cr at 1.97 Å


# Mixtures of solids and their lowest-energy products at 0 K

CrF3 + XeF4: no products of lower energy found
AcN + PrN: no products of lower energy found
IrO2 + Pu → Ir + PuO2   -8.23 ± 0.08 eV
SrCl2 + Re: no products of lower energy found
CeN + 4 Ga → CeGa3 + GaN   -0.94 ± 0.5 eV
2 EuBr3 + 3 Sr → 2 Eu + 3 SrBr2   -6.87 ± 0.2 eV


# Crystal structures of MgCrSF5 (±5 kJ/mol)

A) P1, 109.2 Å³ per formula unit, relative energy 0.0 kJ/mol
   Mg: 5 to 6 F at 1.84–2.23 Å
   Cr: 4 to 6 F at 1.89–1.94 Å, 0 to 1 S at 2.38 Å
   S: 1 S at 1.92 Å, 0 to 1 Cr at 2.38 Å, 0 to 1 F at 1.76 Å
   F: 0 to 2 Cr at 1.89–1.94 Å, 0 to 2 Mg at 1.84–2.23 Å, 0 to 1 S at 1.76 Å
B) P1, 116.3 Å³ per formula unit, relative energy 28.8 kJ/mol
   Mg: 4 to 5 F at 1.86–2.17 Å
   Cr: 5 to 6 F at 1.89–1.95 Å, 0 to 1 S at 2.53 Å
   S: 1 S at 1.89 Å, 0 to 1 Cr at 2.53 Å
   F: 0 to 2 Mg at 1.86–2.17 Å, 0 to 2 Cr at 1.89–1.95 Å


# Median bond lengths in relaxed crystals

bond	neighbours	average length, median (Å)	average length, middle 80% (Å)	crystals	example
Cr(V)–F	6	1.77	1.75–1.79	9	CaCr2F12


# Relaxed crystal structure (±0.03 eV per atom)

### NaCrF6
Space group R-3 (No. 148), 24 atoms in the conventional cell
Cell: a = 5.051 Å, c = 14.178 Å
Na ×3 at 0.0000 0.0000 0.5000; neighbours 6 F at 2.27 Å
Cr ×3 at 0.3333 0.6667 0.6667; neighbours 6 F at 1.76 Å
F ×18 at 0.0483 0.6635 0.5945; neighbours 1 Cr at 1.76 Å, 1 Na at 2.27 Å
Volume 104.4 Å³ per formula unit, formation energy -18.98 eV per formula unit


# Crystal structures of Li3CrF6 (±1.5 kcal/mol)

1) Pnn2, 96.7 Å³ per formula unit, energy above the lowest 8.0 kcal/mol; a = 4.718 Å, b = 4.721 Å, c = 8.685 Å
   Li: 4 to 6 F at 1.81–2.08 Å
   Cr: 6 F at 1.91 Å
   F: 2 to 3 Li at 1.81–2.08 Å, 1 Cr at 1.91 Å
2) P-4n2, 96.7 Å³ per formula unit, energy above the lowest 8.0 kcal/mol; a = 4.722 Å, c = 8.679 Å
   Li: 4 to 6 F at 1.81–2.08 Å
   Cr: 6 F at 1.91 Å
   F: 2 to 3 Li at 1.81–2.08 Å, 1 Cr at 1.91 Å
3) C2/c, 99.6 Å³ per formula unit, energy above the lowest 0.0 kcal/mol; a = 14.187 Å, b = 8.538 Å, c = 9.908 Å, β = 95.4 °
   Li: 4 to 6 F at 1.82–2.34 Å
   Cr: 6 F at 1.89–1.92 Å
   F: 2 to 3 Li at 1.82–2.34 Å, 1 Cr at 1.89–1.92 Å